## Crystal structures of Ba2ScCl7 (computed, machine-learned potential, ±6 kJ/mol)

A) P2_1, 273.7 Å³ per formula unit, relative energy 0.0 kJ/mol
   Ba: 9 to 10 Cl at 2.96–3.75 Å
   Sc: 6 Cl at 2.41–2.52 Å
   Cl: 0 to 1 Sc at 2.41–2.52 Å, 2 to 3 Ba at 2.96–3.75 Å

B) P2_1/c, 272.7 Å³ per formula unit, relative energy 0.6 kJ/mol
   Ba: 9 to 11 Cl at 2.97–3.98 Å
   Sc: 6 Cl at 2.42–2.51 Å
   Cl: 0 to 1 Sc at 2.42–2.51 Å, 2 to 3 Ba at 2.97–3.98 Å

## Mixtures of solids and their lowest-energy products at 0 K

ScCl3 + Rh: no products of lower energy found

TlI + SnI4: no products of lower energy found

SnI4 + TaI5: no products of lower energy found

## Median bond lengths in relaxed crystals

- Sc–Cl: neighbours 6, average length, median 2.47 Å, average length, middle 80% 2.46–2.54 Å, crystals 57, example K2HgScCl6
- Y–Cl: neighbours 6, average length, median 2.61 Å, average length, middle 80% 2.59–2.63 Å, crystals 57, example Cs2HgYCl6
- La–Cl: neighbours 6, average length, median 2.74 Å, average length, middle 80% 2.73–2.79 Å, crystals 27, example K2LiLaCl6

## Mixtures of solids and their lowest-energy products at 0 K

ScCl3 + Pr → Sc + PrCl3
Formation energies (eV): ScCl3 -9.856; Pr 0.000; Sc 0.000; PrCl3 -10.793.
ΔE = 1×(0.000) + 1×(-10.793) − 1×(-9.856) − 1×(0.000) ≈ -0.94 ± 0.1 eV

HfI4 + RbI: no products of lower energy found

2 Na2Se + 3 Cs → CsNa2 + 2 CsNaSe
Formation energies (eV): Na2Se -3.805; Cs 0.000; CsNa2 -0.012; CsNaSe -3.997.
ΔE = 1×(-0.012) + 2×(-3.997) − 2×(-3.805) − 3×(0.000) ≈ -0.40 ± 0.3 eV

CaBr2 + Gd: no products of lower energy found

HgI2 + TlI3: no products of lower energy found

LiF + RbF: no products of lower energy found

ScCl3 + Re: no products of lower energy found
MnBr2 + CoBr2: no products of lower energy found
PdBr2 + Mn -> Pd + MnBr2   -65 ± 1.8 kcal/mol
TbCl3 + IrCl3: no products of lower energy found

## Crystal structures of ScClO (±0.5 kcal/mol)

a) P4/nmm, 47.8 Å³ per formula unit, energy above the lowest 0.0 kcal/mol; a = 3.538 Å, c = 7.634 Å; origin choice 2
   Sc (0.750, 0.750, 0.137): 4 O at 2.06 Å, 4 Cl at 2.90 Å
   Cl (0.750, 0.750, 0.671): 4 Sc at 2.90 Å
   O (0.250, 0.750, 0.000): 4 Sc at 2.06 Å
b) Pmn2_1, 48.6 Å³ per formula unit, energy above the lowest 0.0 kcal/mol; a = 3.395 Å, b = 5.487 Å, c = 5.221 Å
   Sc (0.500, 0.345, 0.193): 3 O at 2.02 Å, 4 Cl at 2.60–3.30 Å
   Cl (0.500, 0.906, 0.424): 4 Sc at 2.60–3.30 Å
   O (0.500, 0.565, 0.882): 3 Sc at 2.02 Å

## G2NaScCl6 in Fm-3m (No. 225): G = K, Rb and Cs (±0.03 eV/atom)

compound    a (Å)   volume per formula unit (Å³)  formation energy (eV/atom)
K2NaScCl6   10.214  266.4                         -2.340
Rb2NaScCl6  10.269  270.7                         -2.388
Cs2NaScCl6  10.387  280.2                         -2.444

## Sc chlorides (±0.03 eV per atom of the compound)

| compound | Cl per Sc | formation energy per Sc (eV) | formation energy per Cl (eV) |
| --- | --- | --- | --- |
| ScCl | 1.00 | −3.26 | −3.26 |
| Sc5Cl8 | 1.60 | −5.31 | −3.32 |
| ScCl3 | 3.00 | −9.86 | −3.29 |

10 ScCl + 3 Cl2 → 2 Sc5Cl8: −20.51 ± 0.5 eV, or −3.42 per Cl
2 Sc5Cl8 + 7 Cl2 → 10 ScCl3: −45.42 ± 0.8 eV, or −3.24 per Cl